Crystal structures (computed, ±6 kJ/mol per atom)

CsHCN2O2
Space group P2_1/c (No. 14), 28 atoms in the conventional cell
Cell: a = 4.724 Å, b = 12.394 Å, c = 7.730 Å, β = 99.70 °
Cs ×4 at 0.2440 0.6656 0.0544; neighbours 6 O at 3.03–3.38 Å
H ×4 at 0.0177 0.4306 0.3851; neighbours 1 C at 1.09 Å
C ×4 at 0.2309 0.3949 0.4166; neighbours 1 H at 1.09 Å, 2 N at 1.34 Å
N ×4 at 0.3349 0.3527 0.5745; neighbours 1 O at 1.27 Å, 1 C at 1.34 Å
N ×4 at 0.4121 0.3892 0.3007; neighbours 1 O at 1.27 Å, 1 C at 1.34 Å
O ×4 at 0.3154 0.4284 0.1507; neighbours 1 N at 1.27 Å, 3 Cs at 3.04–3.07 Å
O ×4 at 0.1641 0.3550 0.6846; neighbours 1 N at 1.27 Å, 3 Cs at 3.03–3.38 Å
Volume 111.5 Å³ per formula unit, formation energy -191 kJ/mol

CsH6C2NS2O4
Space group P2_1/c (No. 14), 64 atoms in the conventional cell
Cell: a = 8.429 Å, b = 10.326 Å, c = 10.518 Å, β = 116.66 °
Cs ×4 at 0.7783 0.0273 0.5873; neighbours 7 O at 2.99–3.80 Å, 1 N at 3.29 Å, 2 C at 3.79–3.85 Å
H ×4 at 0.0287 0.7875 0.1335; neighbours 1 C at 1.09 Å
H ×4 at 0.9002 0.9330 0.0653; neighbours 1 C at 1.09 Å
H ×4 at 0.7950 0.7868 0.0803; neighbours 1 C at 1.09 Å
H ×4 at 0.4803 0.6554 0.5425; neighbours 1 C at 1.09 Å
H ×4 at 0.6135 0.5543 0.6928; neighbours 1 C at 1.09 Å
H ×4 at 0.3780 0.5541 0.6237; neighbours 1 C at 1.09 Å
C ×4 at 0.9004 0.8276 0.0600; neighbours 3 H at 1.09 Å, 1 S at 1.76 Å, 2 Cs at 3.79–3.85 Å
C ×4 at 0.4936 0.6124 0.6413; neighbours 3 H at 1.09 Å, 1 S at 1.76 Å
S ×4 at 0.8655 0.7804 0.8885; neighbours 2 O at 1.44 Å, 1 N at 1.59 Å, 1 C at 1.76 Å
S ×4 at 0.5045 0.7393 0.7568; neighbours 2 O at 1.44 Å, 1 N at 1.60 Å, 1 C at 1.76 Å
N ×4 at 0.6716 0.8263 0.7792; neighbours 2 S at 1.59 Å, 1 Cs at 3.29 Å
O ×4 at 0.9894 0.8526 0.8558; neighbours 1 S at 1.44 Å, 2 Cs at 3.14–3.80 Å
O ×4 at 0.8851 0.6406 0.8923; neighbours 1 S at 1.45 Å, 2 Cs at 2.99–3.11 Å
O ×4 at 0.3480 0.8178 0.6834; neighbours 1 S at 1.44 Å, 1 Cs at 3.01 Å
O ×4 at 0.5229 0.6806 0.8884; neighbours 1 S at 1.45 Å, 2 Cs at 3.09 Å
Volume 204.6 Å³ per formula unit, formation energy -1141 kJ/mol

CsH18Si2C6N
Space group Pbca (No. 61), 224 atoms in the conventional cell
Cell: a = 12.429 Å, b = 12.785 Å, c = 15.185 Å
Cs ×8 at 0.3444 0.5057 0.9349; neighbours 2 N at 3.04–3.10 Å, 6 C at 3.54–3.94 Å
Si ×8 at 0.4948 0.7519 0.0221; neighbours 1 N at 1.67 Å, 3 C at 1.89 Å
Si ×8 at 0.4004 0.6234 0.1703; neighbours 1 N at 1.68 Å, 3 C at 1.89 Å
H ×8 at 0.5798 0.7954 0.8777; neighbours 1 C at 1.09 Å
H ×8 at 0.6463 0.6902 0.9277; neighbours 1 C at 1.09 Å
H ×8 at 0.5237 0.6697 0.8720; neighbours 1 C at 1.09 Å
H ×8 at 0.6126 0.9060 0.0450; neighbours 1 C at 1.09 Å
H ×8 at 0.5626 0.8629 0.1476; neighbours 1 C at 1.09 Å
H ×8 at 0.6689 0.7942 0.0969; neighbours 1 C at 1.09 Å
H ×8 at 0.4083 0.9113 0.9572; neighbours 1 C at 1.09 Å
H ×8 at 0.3193 0.8027 0.9545; neighbours 1 C at 1.09 Å
H ×8 at 0.3413 0.8708 0.0546; neighbours 1 C at 1.09 Å
H ×8 at 0.2458 0.5193 0.2294; neighbours 1 C at 1.09 Å
H ×8 at 0.2163 0.5638 0.1226; neighbours 1 C at 1.09 Å
H ×8 at 0.3037 0.4558 0.1392; neighbours 1 C at 1.09 Å
H ×8 at 0.4612 0.5539 0.3167; neighbours 1 C at 1.09 Å
H ×8 at 0.5131 0.4770 0.2313; neighbours 1 C at 1.09 Å
H ×8 at 0.5711 0.6002 0.2551; neighbours 1 C at 1.09 Å
H ×8 at 0.3226 0.7254 0.2950; neighbours 1 C at 1.09 Å
H ×8 at 0.4141 0.8032 0.2347; neighbours 1 C at 1.09 Å
H ×8 at 0.2832 0.7808 0.1934; neighbours 1 C at 1.09 Å
C ×8 at 0.5668 0.7237 0.9153; neighbours 3 H at 1.09 Å, 1 Si at 1.89 Å, 2 Cs at 3.87–3.94 Å
C ×8 at 0.5940 0.8365 0.0843; neighbours 3 H at 1.09 Å, 1 Si at 1.89 Å, 1 Cs at 3.72 Å
C ×8 at 0.3799 0.8432 0.9942; neighbours 3 H at 1.09 Å, 1 Si at 1.89 Å, 1 Cs at 3.59 Å
C ×8 at 0.2807 0.5327 0.1642; neighbours 3 H at 1.09 Å, 1 Si at 1.89 Å, 1 Cs at 3.59 Å
C ×8 at 0.4950 0.5577 0.2504; neighbours 3 H at 1.09 Å, 1 Si at 1.89 Å, 1 Cs at 3.54 Å
C ×8 at 0.3504 0.7448 0.2285; neighbours 3 H at 1.09 Å, 1 Si at 1.89 Å
N ×8 at 0.4574 0.6409 0.0714; neighbours 2 Si at 1.67 Å, 2 Cs at 3.04–3.10 Å
Volume 301.6 Å³ per formula unit, formation energy -804 kJ/mol

CsH7C4O10
Space group P-1 (No. 2), 44 atoms in the conventional cell
Cell: a = 6.092 Å, b = 7.380 Å, c = 10.753 Å, α = 95.27 °, β = 99.23 °, γ = 93.78 °
Cs ×2 at 0.8356 0.8445 0.7156; neighbours 12 O at 3.05–4.04 Å
H ×2 at 0.8387 0.3489 0.7447; neighbours 1 O at 1.00 Å
H ×2 at 0.3747 0.0780 0.7704; neighbours 1 O at 1.03 Å
H ×2 at 0.3349 0.5673 0.7731; neighbours 1 O at 1.03 Å
H ×2 at 0.2479 0.2072 0.6161; neighbours 1 O at 0.98 Å
H ×2 at 0.2742 0.9987 0.5828; neighbours 1 O at 0.98 Å
H ×2 at 0.8549 0.2062 0.9312; neighbours 1 O at 0.97 Å
H ×2 at 0.0785 0.3079 0.9161; neighbours 1 O at 0.97 Å
C ×2 at 0.7227 0.4278 0.4460; neighbours 2 O at 1.24–1.26 Å, 1 C at 1.55 Å
C ×2 at 0.7448 0.3196 0.5637; neighbours 2 O at 1.22–1.31 Å, 1 C at 1.55 Å
C ×2 at 0.4138 0.9929 0.9390; neighbours 2 O at 1.21–1.30 Å, 1 C at 1.53 Å
C ×2 at 0.5047 0.5490 0.9401; neighbours 2 O at 1.22–1.30 Å, 1 C at 1.54 Å
O ×2 at 0.7440 0.5971 0.4653; neighbours 1 C at 1.24 Å, 1 Cs at 3.06 Å
O ×2 at 0.6841 0.3297 0.3417; neighbours 1 C at 1.26 Å, 2 Cs at 3.28–3.39 Å
O ×2 at 0.8071 0.4229 0.6709; neighbours 1 H at 1.00 Å, 1 C at 1.31 Å, 1 Cs at 3.09 Å
O ×2 at 0.7068 0.1547 0.5545; neighbours 1 C at 1.22 Å, 2 Cs at 3.06–4.04 Å
O ×2 at 0.2335 0.9079 0.9303; neighbours 1 C at 1.21 Å, 1 Cs at 3.05 Å
O ×2 at 0.4885 0.0798 0.8527; neighbours 1 H at 1.03 Å, 1 C at 1.30 Å, 1 Cs at 3.27 Å
O ×2 at 0.6584 0.6604 0.9347; neighbours 1 C at 1.22 Å, 1 Cs at 3.13 Å
O ×2 at 0.3337 0.4982 0.8524; neighbours 1 H at 1.03 Å, 1 C at 1.30 Å
O ×2 at 0.2330 0.0868 0.6466; neighbours 2 H at 0.98 Å, 2 Cs at 3.14–3.93 Å
O ×2 at 0.9348 0.2572 0.8698; neighbours 2 H at 0.97 Å, 1 Cs at 3.30 Å
Volume 236.8 Å³ per formula unit, formation energy -2674 kJ/mol

CsHCO3
Space group P2_1/c (No. 14), 24 atoms in the conventional cell
Cell: a = 4.548 Å, b = 11.189 Å, c = 7.544 Å, β = 114.83 °
Cs ×4 at 0.5609 0.8272 0.9147; neighbours 11 O at 3.04–3.64 Å
H ×4 at 0.9824 0.9051 0.4846; neighbours 1 O at 1.00 Å
C ×4 at 0.1726 0.9543 0.3087; neighbours 3 O at 1.24–1.36 Å
O ×4 at 0.2825 0.9181 0.1926; neighbours 1 C at 1.24 Å, 4 Cs at 3.04–3.23 Å
O ×4 at 0.1435 0.0619 0.3503; neighbours 1 C at 1.26 Å, 3 Cs at 3.10–3.43 Å
O ×4 at 0.0668 0.8680 0.3948; neighbours 1 H at 1.00 Å, 1 C at 1.36 Å, 4 Cs at 3.09–3.64 Å
Volume 87.1 Å³ per formula unit, formation energy -990 kJ/mol

CsU2HC4O14
Space group P2_1/m (No. 11), 44 atoms in the conventional cell
Cell: a = 5.524 Å, b = 13.376 Å, c = 9.413 Å, β = 99.11 °
Cs ×2 at 0.4809 0.7500 0.8622; neighbours 12 O at 3.14–4.04 Å
U ×4 at 0.7759 0.5862 0.2616; neighbours 7 O at 1.78–2.44 Å
H ×2 at 0.0605 0.7500 0.3541; neighbours 1 O at 0.97 Å
C ×4 at 0.9750 0.0535 0.0237; neighbours 2 O at 1.25 Å, 1 C at 1.54 Å
C ×4 at 0.5140 0.5506 0.5388; neighbours 2 O at 1.25 Å, 1 C at 1.53 Å
O ×4 at 0.4912 0.6209 0.1569; neighbours 1 U at 1.78 Å, 1 Cs at 3.26 Å
O ×2 at 0.8981 0.7500 0.2985; neighbours 1 H at 0.97 Å, 2 U at 2.30 Å
O ×4 at 0.9389 0.6228 0.0421; neighbours 1 C at 1.25 Å, 1 U at 2.43 Å, 2 Cs at 3.29–4.04 Å
O ×2 at 0.9034 0.7500 0.6429; neighbours 2 Cs at 3.35–3.52 Å
O ×4 at 0.8540 0.0619 0.1248; neighbours 1 C at 1.25 Å, 1 U at 2.44 Å, 1 Cs at 3.14 Å
O ×4 at 0.0647 0.5556 0.3639; neighbours 1 U at 1.78 Å
O ×4 at 0.5700 0.0569 0.3454; neighbours 1 C at 1.25 Å, 1 U at 2.42 Å, 1 Cs at 3.22 Å
O ×4 at 0.6180 0.6185 0.4798; neighbours 1 C at 1.25 Å, 1 U at 2.39 Å
Volume 343.4 Å³ per formula unit, formation energy -4049 kJ/mol